## Relaxed crystal structures (computed, ±0.07 eV per atom)

### MnNb4S8
Space group P6_3/mmc (No. 194), 26 atoms in the conventional cell
Cell: a = 6.650 Å, c = 12.469 Å
Mn ×2 at 0.0000 0.0000 0.5000; neighbours 6 S at 2.50 Å
Nb ×6 at 0.4932 0.5068 0.7500; neighbours 6 S at 2.45–2.49 Å
Nb ×2 at 0.0000 0.0000 0.2500; neighbours 6 S at 2.49 Å
S ×4 at 0.6667 0.3333 0.1209; neighbours 3 Nb at 2.45 Å
S ×12 at 0.3385 0.1692 0.8740; neighbours 3 Nb at 2.49 Å, 1 Mn at 2.50 Å
Volume 238.8 Å³ per formula unit, formation energy -16.57 eV per formula unit
Same arrangement of atoms: FeNb4S8, CrTa4Se8, NiNb4S8, FeNb4Se8

### TlB3O5
Space group C2/c (No. 15), 72 atoms in the conventional cell
Cell: a = 9.899 Å, b = 8.806 Å, c = 9.068 Å, β = 103.67 °
Tl ×8 at 0.4189 0.8508 0.5615; neighbours 5 O at 2.67–2.85 Å
B ×8 at 0.7991 0.0095 0.7642; neighbours 4 O at 1.44–1.51 Å
B ×8 at 0.6776 0.2506 0.8188; neighbours 3 O at 1.36 Å
B ×8 at 0.0737 0.9614 0.9341; neighbours 4 O at 1.42–1.54 Å
O ×8 at 0.9214 0.0139 0.9004; neighbours 3 B at 1.51–1.54 Å
O ×8 at 0.8412 0.0595 0.6295; neighbours 2 B at 1.42–1.45 Å, 2 Tl at 2.79–2.85 Å
O ×8 at 0.2493 0.8511 0.7514; neighbours 2 B at 1.37–1.47 Å, 1 Tl at 2.67 Å
O ×8 at 0.6888 0.0978 0.8018; neighbours 2 B at 1.36–1.44 Å, 1 Tl at 2.83 Å
O ×8 at 0.5885 0.3032 0.9026; neighbours 2 B at 1.37–1.44 Å, 1 Tl at 2.81 Å
Volume 96.0 Å³ per formula unit, formation energy -21.84 eV per formula unit

### Cs4BiAs3Se7
Space group P2_1/c (No. 14), 120 atoms in the conventional cell
Cell: a = 13.274 Å, b = 23.595 Å, c = 17.425 Å, β = 129.23 °
Cs ×4 at 0.8282 0.7235 0.5924; neighbours 7 Se at 3.62–4.43 Å
Cs ×4 at 0.6458 0.0741 0.1043; neighbours 8 Se at 3.63–4.47 Å
Cs ×4 at 0.9350 0.6888 0.3843; neighbours 7 Se at 3.55–3.97 Å
Cs ×4 at 0.7705 0.0208 0.9261; neighbours 8 Se at 3.55–4.36 Å
Cs ×4 at 0.1948 0.6555 0.1187; neighbours 8 Se at 3.65–4.37 Å
Cs ×4 at 0.3295 0.7643 0.4567; neighbours 8 Se at 3.54–4.32 Å
Cs ×4 at 0.3835 0.0634 0.3675; neighbours 6 Se at 3.52–3.71 Å
Cs ×4 at 0.2663 0.0343 0.5700; neighbours 7 Se at 3.48–4.30 Å
Bi ×4 at 0.9948 0.9456 0.2428; neighbours 6 Se at 2.90–3.00 Å
Bi ×4 at 0.5335 0.7940 0.2828; neighbours 6 Se at 2.88–2.97 Å
As ×4 at 0.6103 0.6403 0.3381; neighbours 3 Se at 2.34–2.42 Å
As ×4 at 0.0576 0.0975 0.3140; neighbours 3 Se at 2.33–2.43 Å
As ×4 at 0.1838 0.8322 0.2109; neighbours 2 Se at 2.37 Å, 1 As at 2.47 Å
As ×4 at 0.3380 0.9107 0.3087; neighbours 2 Se at 2.37 Å, 1 As at 2.47 Å
As ×4 at 0.7047 0.9196 0.2204; neighbours 2 Se at 2.37–2.39 Å, 1 As at 2.45 Å
As ×4 at 0.7989 0.8245 0.2761; neighbours 2 Se at 2.38 Å, 1 As at 2.45 Å
Se ×4 at 0.4957 0.7016 0.3703; neighbours 1 As at 2.41 Å, 1 Bi at 2.88 Å, 4 Cs at 3.62–3.77 Å
Se ×4 at 0.5762 0.6946 0.2058; neighbours 1 As at 2.42 Å, 1 Bi at 2.93 Å, 4 Cs at 3.52–4.37 Å
Se ×4 at 0.4778 0.5603 0.2605; neighbours 1 As at 2.34 Å, 5 Cs at 3.48–3.68 Å
Se ×4 at 0.9457 0.0293 0.3399; neighbours 1 As at 2.42 Å, 1 Bi at 2.93 Å, 4 Cs at 3.55–4.27 Å
Se ×4 at 0.0332 0.0508 0.1789; neighbours 1 As at 2.43 Å, 1 Bi at 2.90 Å, 5 Cs at 3.55–4.47 Å
Se ×4 at 0.9187 0.1755 0.2394; neighbours 1 As at 2.33 Å, 5 Cs at 3.56–3.71 Å
Se ×4 at 0.2522 0.8100 0.1173; neighbours 1 As at 2.37 Å, 1 Bi at 2.96 Å, 4 Cs at 3.55–4.04 Å
Se ×4 at 0.0081 0.8940 0.0952; neighbours 1 As at 2.38 Å, 1 Bi at 2.95 Å, 4 Cs at 3.64–3.98 Å
Se ×4 at 0.5300 0.8577 0.4244; neighbours 1 As at 2.37 Å, 1 Bi at 2.91 Å, 4 Cs at 3.56–4.43 Å
Se ×4 at 0.2797 0.9294 0.4104; neighbours 1 As at 2.38 Å, 1 Bi at 3.00 Å, 4 Cs at 3.62–3.95 Å
Se ×4 at 0.4940 0.8835 0.1459; neighbours 1 As at 2.37 Å, 1 Bi at 2.97 Å, 4 Cs at 3.64–4.32 Å
Se ×4 at 0.7177 0.9237 0.0897; neighbours 1 As at 2.39 Å, 1 Bi at 2.91 Å, 4 Cs at 3.72–4.05 Å
Se ×4 at 0.0191 0.8432 0.3487; neighbours 1 As at 2.38 Å, 1 Bi at 2.93 Å, 4 Cs at 3.70–3.97 Å
Se ×4 at 0.8143 0.8197 0.4204; neighbours 1 As at 2.39 Å, 1 Bi at 2.95 Å, 4 Cs at 3.64–3.96 Å
Volume 528.4 Å³ per formula unit, formation energy -11.89 eV per formula unit

### TaN2Br5
Space group P1 (No. 1), 32 atoms in the conventional cell
Cell: a = 6.873 Å, b = 6.994 Å, c = 19.858 Å, α = 80.31 °, β = 86.45 °, γ = 87.79 °
Ta ×1 at 0.5076 0.0024 0.4236; neighbours 1 N at 1.85 Å, 4 Br at 2.42–2.75 Å
Ta ×1 at 0.8717 0.0978 0.9177; neighbours 1 N at 1.84 Å, 4 Br at 2.42–2.75 Å
Ta ×1 at 0.4609 0.7277 0.5968; neighbours 1 N at 1.87 Å, 5 Br at 2.43–2.69 Å
Ta ×1 at 0.0385 0.0905 0.0870; neighbours 1 N at 1.87 Å, 5 Br at 2.43–2.71 Å
Br ×1 at 0.7886 0.1849 0.3730; neighbours 1 Ta at 2.43 Å
Br ×1 at 0.3015 0.2850 0.4359; neighbours 1 Ta at 2.42 Å
Br ×1 at 0.0539 0.3768 0.8618; neighbours 1 Ta at 2.43 Å
Br ×1 at 0.7369 0.8356 0.8701; neighbours 1 Ta at 2.44 Å
Br ×1 at 0.2692 0.8498 0.3663; neighbours 1 Ta at 2.43 Å
Br ×1 at 0.7404 0.6853 0.4045; neighbours 1 Br at 2.49 Å, 1 Ta at 2.75 Å
Br ×1 at 0.2166 0.8949 0.8988; neighbours 1 Br at 2.49 Å, 1 Ta at 2.75 Å
Br ×1 at 0.5662 0.2781 0.9252; neighbours 1 Ta at 2.42 Å
Br ×1 at 0.2622 0.0246 0.6390; neighbours 1 Br at 2.59 Å, 1 Ta at 2.67 Å
Br ×1 at 0.6180 0.4356 0.5649; neighbours 1 Ta at 2.43 Å
Br ×1 at 0.8968 0.7456 0.1492; neighbours 1 Br at 2.58 Å, 1 Ta at 2.71 Å
Br ×1 at 0.1527 0.4156 0.0429; neighbours 1 Ta at 2.44 Å
Br ×1 at 0.7040 0.7718 0.6762; neighbours 1 Ta at 2.43 Å
Br ×1 at 0.1276 0.6369 0.5545; neighbours 1 Ta at 2.62 Å, 1 Br at 2.80 Å
Br ×1 at 0.7264 0.2248 0.1467; neighbours 1 Ta at 2.61 Å, 1 Br at 2.83 Å
Br ×1 at 0.3544 0.9258 0.0799; neighbours 1 Ta at 2.43 Å
Br ×1 at 0.8165 0.7246 0.2788; neighbours 2 Br at 2.49–2.58 Å
Br ×1 at 0.2429 0.9533 0.7714; neighbours 2 Br at 2.49–2.59 Å
Br ×1 at 0.2244 0.5128 0.6903; neighbours 1 Ta at 2.69 Å, 1 Br at 2.80 Å
Br ×1 at 0.0789 0.1557 0.2147; neighbours 1 Ta at 2.68 Å, 1 Br at 2.83 Å
N ×1 at 0.6493 0.5976 0.0267
N ×1 at 0.9182 0.0882 0.5358
N ×1 at 0.3429 0.5974 0.2341; neighbours 1 N at 1.10 Å
N ×1 at 0.8055 0.2217 0.7142; neighbours 1 N at 1.10 Å
N ×1 at 0.4087 0.4543 0.2529; neighbours 1 N at 1.10 Å
N ×1 at 0.6757 0.2671 0.7432; neighbours 1 N at 1.10 Å
N ×1 at 0.5210 0.8953 0.5149; neighbours 2 Ta at 1.85–1.87 Å
N ×1 at 0.9218 0.0425 0.0092; neighbours 2 Ta at 1.84–1.87 Å
Volume 234.7 Å³ per formula unit, formation energy -1.94 eV per formula unit

### U4Tc7Ge6
Space group Im-3m (No. 229), 34 atoms in the conventional cell
Cell: a = 8.296 Å
U ×8 at 0.7500 0.7500 0.7500; neighbours 8 Tc at 2.93–3.59 Å, 6 Ge at 2.97 Å, 6 U at 4.15 Å
Tc ×12 at 0.5000 0.0000 0.7500; neighbours 4 Ge at 2.61 Å, 4 Tc at 2.93 Å, 4 U at 2.93 Å
Tc ×2 at 0.5000 0.5000 0.5000; neighbours 6 Ge at 2.56 Å, 8 U at 3.59 Å
Ge ×12 at 0.0000 0.0000 0.3083; neighbours 5 Tc at 2.56–2.61 Å, 4 U at 2.97 Å
Volume 285.5 Å³ per formula unit, formation energy -9.25 eV per formula unit
Same arrangement of atoms: Sc4Rh7Ge6, Tb4Ir7Ge6, Tm4Ir7Ge6, Lu4Ru7Ge6

### RbTaGeS5
Space group P1 (No. 1), 16 atoms in the conventional cell
Cell: a = 6.948 Å, b = 6.971 Å, c = 8.880 Å, α = 70.67 °, β = 77.78 °, γ = 76.34 °
Rb ×1 at 0.5948 0.3527 0.3197; neighbours 10 S at 3.37–4.12 Å
Rb ×1 at 0.4030 0.6443 0.6783; neighbours 10 S at 3.40–4.00 Å
Ta ×1 at 0.2731 0.0181 0.0047; neighbours 6 S at 2.25–2.68 Å
Ta ×1 at 0.7864 0.9799 0.9959; neighbours 6 S at 2.25–2.72 Å
Ge ×1 at 0.9705 0.7102 0.3802; neighbours 4 S at 2.18–2.25 Å
Ge ×1 at 0.0198 0.2909 0.6207; neighbours 4 S at 2.18–2.25 Å
S ×1 at 0.0687 0.7404 0.9977; neighbours 2 Ta at 2.25–2.68 Å, 1 Rb at 3.41 Å
S ×1 at 0.4363 0.2488 0.0266; neighbours 2 Ta at 2.25–2.72 Å, 2 Rb at 3.37–3.40 Å
S ×1 at 0.6811 0.8562 0.2970; neighbours 1 Ge at 2.19 Å, 1 Ta at 2.52 Å, 3 Rb at 3.44–3.63 Å
S ×1 at 0.2010 0.9009 0.3038; neighbours 1 Ge at 2.18 Å, 1 Ta at 2.48 Å, 2 Rb at 3.62–4.12 Å
S ×1 at 0.0730 0.3938 0.3489; neighbours 2 Ge at 2.24 Å, 2 Rb at 3.47–3.53 Å
S ×1 at 0.9194 0.6082 0.6517; neighbours 2 Ge at 2.25 Å, 2 Rb at 3.49 Å
S ×1 at 0.7820 0.1079 0.7006; neighbours 1 Ge at 2.18 Å, 1 Ta at 2.48 Å, 2 Rb at 3.61–4.00 Å
S ×1 at 0.3098 0.1384 0.6983; neighbours 1 Ge at 2.18 Å, 1 Ta at 2.54 Å, 3 Rb at 3.41–3.67 Å
S ×1 at 0.5512 0.7635 0.9754; neighbours 2 Ta at 2.33–2.54 Å, 2 Rb at 3.42–3.44 Å
S ×1 at 0.9299 0.2459 0.0005; neighbours 2 Ta at 2.32–2.53 Å, 1 Rb at 3.43 Å
Volume 195.1 Å³ per formula unit, formation energy -7.93 eV per formula unit

### MgV4O7F5
Space group P1 (No. 1), 17 atoms in the conventional cell
Cell: a = 4.977 Å, b = 5.267 Å, c = 7.518 Å, α = 86.76 °, β = 87.66 °, γ = 87.57 °
Mg ×1 at 0.4952 0.9136 0.7097; neighbours 2 F at 1.96–2.08 Å, 4 O at 1.98–2.21 Å
V ×1 at 0.4524 0.4820 0.4758; neighbours 4 O at 1.60–2.35 Å, 2 F at 1.93–2.15 Å
V ×1 at 0.5079 0.5084 0.9722; neighbours 4 O at 1.63–2.27 Å, 2 F at 1.91–1.95 Å
V ×1 at 0.0290 0.0032 0.4725; neighbours 3 O at 1.62–1.93 Å, 3 F at 1.96–2.19 Å
V ×1 at 0.9882 0.0043 0.0110; neighbours 3 O at 1.68–1.97 Å, 3 F at 1.94–2.10 Å
O ×1 at 0.7148 0.1957 0.0485; neighbours 2 V at 1.68–1.97 Å
O ×1 at 0.6113 0.5082 0.7634; neighbours 2 V at 1.63–2.35 Å, 1 Mg at 2.21 Å
O ×1 at 0.3905 0.4988 0.2676; neighbours 2 V at 1.60–2.27 Å
O ×1 at 0.3140 0.1944 0.5595; neighbours 2 V at 1.76–1.93 Å, 1 Mg at 2.01 Å
O ×1 at 0.3020 0.8248 0.9392; neighbours 2 V at 1.87–1.93 Å, 1 Mg at 1.98 Å
O ×1 at 0.2279 0.7101 0.5633; neighbours 2 V at 1.74–1.91 Å, 1 Mg at 2.12 Å
O ×1 at 0.0994 0.9931 0.2603; neighbours 2 V at 1.62–1.97 Å
F ×1 at 0.8653 0.0029 0.7477; neighbours 1 Mg at 1.96 Å, 2 V at 2.10–2.19 Å
F ×1 at 0.8086 0.3216 0.4584; neighbours 2 V at 1.93–1.96 Å
F ×1 at 0.7995 0.6929 0.0630; neighbours 2 V at 1.94 Å
F ×1 at 0.6983 0.8075 0.4763; neighbours 2 V at 1.98–2.15 Å, 1 Mg at 2.08 Å
F ×1 at 0.1957 0.3135 0.9527; neighbours 2 V at 1.91–1.98 Å
Volume 196.4 Å³ per formula unit, formation energy -46.27 eV per formula unit

### Sr2Pd2In
Space group C2/c (No. 15), 20 atoms in the conventional cell
Cell: a = 10.383 Å, b = 5.995 Å, c = 8.269 Å, β = 103.71 °
Sr ×8 at 0.6486 0.1398 0.1480; neighbours 6 Pd at 3.19–3.28 Å, 4 In at 3.54–3.58 Å, 7 Sr at 3.82–4.46 Å
In ×4 at 0.5000 0.6364 0.2500; neighbours 4 Pd at 2.73–2.75 Å, 8 Sr at 3.54–3.58 Å
Pd ×8 at 0.3672 0.6352 0.4976; neighbours 2 In at 2.73–2.75 Å, 2 Pd at 2.80–3.19 Å, 6 Sr at 3.19–3.28 Å
Volume 125.0 Å³ per formula unit, formation energy -3.39 eV per formula unit